# Mixtures of solids and their lowest-energy products at 0 K (computed)

2 Bi2S3 + 5 Ir → IrS2 + 4 BiIrS   -201 ± 50 kJ/mol
PbS2 + Tl2S → PbS + 2 TlS   -26 ± 13 kJ/mol